Crystal structure (computed, machine-learned potential, ±0.03 eV/atom)

EuOsO3
Space group Pm-3m (No. 221), 5 atoms in the conventional cell
Cell: a = 3.943 Å
Eu ×1 at 0.5000 0.5000 0.5000; neighbours 12 O at 2.79 Å
Os ×1 at 0.0000 0.0000 0.0000; neighbours 6 O at 1.97 Å
O ×3 at 0.0000 0.0000 0.5000; neighbours 2 Os at 1.97 Å, 4 Eu at 2.79 Å
Volume 61.3 Å³ per formula unit, formation energy -1.879 eV/atom